# Relaxed crystal structures (computed, machine-learned potential, ±0.7 kcal/mol per atom)

### Ag9P14O28F28
Space group P2_1/c (No. 14), 158 atoms in the conventional cell
Cell: a = 9.899 Å, b = 9.998 Å, c = 24.340 Å, β = 108.47 °
Ag ×4 at 0.6710 0.5437 0.7198; neighbours 6 O at 2.38–2.73 Å
Ag ×4 at 0.0676 0.6717 0.5731; neighbours 6 O at 2.35–2.71 Å
Ag ×2 at 0.0000 0.0000 0.5000; neighbours 6 O at 2.08–2.60 Å
Ag ×4 at 0.3387 0.7050 0.7167; neighbours 6 O at 2.10–2.53 Å
Ag ×4 at 0.7416 0.5499 0.5860; neighbours 5 O at 2.07–2.56 Å
P ×4 at 0.3908 0.7808 0.8731; neighbours 2 O at 1.48 Å, 2 F at 1.53 Å
P ×4 at 0.7787 0.8807 0.5599; neighbours 2 O at 1.48 Å, 2 F at 1.52 Å
P ×4 at 0.2411 0.9715 0.6318; neighbours 2 O at 1.48 Å, 2 F at 1.53 Å
P ×4 at 0.6404 0.8813 0.7427; neighbours 2 O at 1.48 Å, 2 F at 1.53 Å
P ×4 at 0.4131 0.6414 0.5771; neighbours 2 O at 1.47–1.49 Å, 2 F at 1.53–1.54 Å
P ×4 at 0.0070 0.8412 0.9275; neighbours 2 O at 1.47–1.50 Å, 2 F at 1.53 Å
P ×4 at 0.0156 0.6632 0.7194; neighbours 2 O at 1.47–1.50 Å, 2 F at 1.54 Å
O ×4 at 0.3366 0.8573 0.9142; neighbours 1 P at 1.49 Å, 1 Ag at 2.07 Å
O ×4 at 0.3463 0.8162 0.8110; neighbours 1 P at 1.48 Å, 2 Ag at 2.38–2.53 Å
O ×4 at 0.1936 0.4556 0.9879; neighbours 1 P at 1.48 Å, 1 Ag at 2.08 Å
O ×4 at 0.8174 0.7363 0.5668; neighbours 1 P at 1.49 Å, 2 Ag at 2.12–2.52 Å
O ×4 at 0.1122 0.9254 0.5855; neighbours 1 P at 1.48 Å, 2 Ag at 2.16–2.58 Å
O ×4 at 0.2768 0.9076 0.6898; neighbours 1 P at 1.49 Å, 2 Ag at 2.16–2.50 Å
O ×4 at 0.5819 0.0053 0.7598; neighbours 1 P at 1.48 Å, 2 Ag at 2.16–2.73 Å
O ×4 at 0.5593 0.7539 0.7377; neighbours 1 P at 1.49 Å, 2 Ag at 2.14–2.48 Å
O ×4 at 0.5684 0.6269 0.6090; neighbours 1 P at 1.49 Å, 2 Ag at 2.11–2.70 Å
O ×4 at 0.3174 0.6635 0.6118; neighbours 1 P at 1.47 Å, 2 Ag at 2.35–2.53 Å
O ×4 at 0.0803 0.9744 0.9350; neighbours 1 P at 1.50 Å, 2 Ag at 2.12–2.43 Å
O ×4 at 0.0361 0.7483 0.9766; neighbours 1 P at 1.47 Å, 2 Ag at 2.40–2.60 Å
O ×4 at 0.1281 0.1091 0.8083; neighbours 1 P at 1.47 Å, 2 Ag at 2.39–2.56 Å
O ×4 at 0.1240 0.6447 0.6888; neighbours 1 P at 1.50 Å, 2 Ag at 2.10–2.71 Å
F ×4 at 0.3603 0.6330 0.8803; neighbours 1 P at 1.53 Å
F ×4 at 0.5545 0.7779 0.8974; neighbours 1 P at 1.54 Å
F ×4 at 0.3783 0.1021 0.4460; neighbours 1 P at 1.52 Å
F ×4 at 0.8494 0.9508 0.6177; neighbours 1 P at 1.53 Å
F ×4 at 0.2311 0.3777 0.1409; neighbours 1 P at 1.53 Å
F ×4 at 0.3716 0.9675 0.6110; neighbours 1 P at 1.53 Å
F ×4 at 0.6728 0.9045 0.6860; neighbours 1 P at 1.53 Å
F ×4 at 0.2090 0.3546 0.7167; neighbours 1 P at 1.53 Å
F ×4 at 0.3644 0.5180 0.5376; neighbours 1 P at 1.54 Å
F ×4 at 0.3906 0.7490 0.5305; neighbours 1 P at 1.53 Å
F ×4 at 0.1532 0.3729 0.5958; neighbours 1 P at 1.54 Å
F ×4 at 0.0279 0.7711 0.8747; neighbours 1 P at 1.53 Å
F ×4 at 0.0087 0.8126 0.7329; neighbours 1 P at 1.54 Å
F ×4 at 0.0782 0.6088 0.7813; neighbours 1 P at 1.54 Å
Volume 1142.5 Å³ per formula unit, formation energy -3993 kcal/mol

---

### CaCr2S4
Space group Fd-3m (No. 227), 56 atoms in the conventional cell, origin choice 2
Cell: a = 10.493 Å
Ca ×8 at 0.1250 0.6250 0.1250; neighbours 4 S at 2.61 Å
Cr ×16 at 0.2500 0.2500 0.0000; neighbours 6 S at 2.44 Å
S ×32 at 0.7312 0.5188 0.0188; neighbours 3 Cr at 2.44 Å, 1 Ca at 2.61 Å
Volume 144.4 Å³ per formula unit, formation energy -197 kcal/mol
Same arrangement of atoms: EuY2O4, HgCr2O4, ZnAl2S4, La2EuO4